## Relaxed crystal structure (calculated, ±0.7 kcal/mol per atom)

Cu3Bi2P2O14
Space group P-1 (No. 2), 42 atoms in the conventional cell
Cell: a = 6.517 Å, b = 9.002 Å, c = 9.400 Å, α = 100.71 °, β = 97.43 °, γ = 93.97 °
Cu ×1 at 0.5000 0.0000 0.0000; neighbours 4 O at 1.84 Å
Cu ×1 at 0.0000 0.0000 0.0000; neighbours 4 O at 1.90–1.92 Å
Cu ×2 at 0.7554 0.2678 0.7428; neighbours 4 O at 1.81–1.89 Å
Cu ×1 at 0.0000 0.5000 0.5000; neighbours 4 O at 1.80 Å
Cu ×1 at 0.5000 0.5000 0.5000; neighbours 4 O at 1.89–1.96 Å
Bi ×2 at 0.2429 0.0823 0.6568; neighbours 5 O at 2.10–2.70 Å
Bi ×2 at 0.2640 0.4613 0.8522; neighbours 6 O at 2.12–2.56 Å
P ×2 at 0.2836 0.0499 0.3245; neighbours 4 O at 1.51–1.59 Å
P ×2 at 0.1979 0.4091 0.1678; neighbours 4 O at 1.51–1.60 Å
O ×2 at 0.2530 0.1728 0.4557; neighbours 1 P at 1.54 Å, 1 Bi at 2.20 Å
O ×2 at 0.4917 0.0668 0.2713; neighbours 1 P at 1.51 Å, 1 Bi at 2.37 Å
O ×2 at 0.1010 0.0273 0.2029; neighbours 1 P at 1.51 Å, 1 Cu at 1.90 Å
O ×2 at 0.2754 0.9042 0.3976; neighbours 1 P at 1.59 Å, 1 Cu at 1.82 Å, 1 Bi at 2.70 Å
O ×2 at 0.2336 0.3010 0.0295; neighbours 1 P at 1.53 Å, 1 Bi at 2.42 Å
O ×2 at 0.3626 0.4206 0.2991; neighbours 1 P at 1.51 Å, 1 Cu at 1.96 Å
O ×2 at 0.9802 0.3893 0.2083; neighbours 1 P at 1.52 Å, 1 Bi at 2.24 Å
O ×2 at 0.2117 0.5662 0.1115; neighbours 1 P at 1.60 Å, 1 Cu at 1.81 Å, 1 Bi at 2.52 Å
O ×2 at 0.4671 0.2662 0.7446; neighbours 1 Cu at 1.88 Å, 2 Bi at 2.10–2.42 Å
O ×2 at 0.0435 0.2838 0.7312; neighbours 1 Cu at 1.89 Å, 2 Bi at 2.12–2.36 Å
O ×2 at 0.2623 0.5185 0.5949; neighbours 1 O at 1.44 Å, 2 Cu at 1.80–1.89 Å, 1 Bi at 2.56 Å
O ×2 at 0.2340 0.9144 0.9225; neighbours 1 O at 1.40 Å, 2 Cu at 1.85–1.92 Å
O ×2 at 0.6547 0.1781 0.9982; neighbours 1 O at 1.40 Å, 1 Cu at 1.84 Å
O ×2 at 0.7964 0.3434 0.4474; neighbours 1 O at 1.44 Å, 1 Cu at 1.82 Å
Volume 267.4 Å³ per formula unit, formation energy -586 kcal/mol